# Polymorphs of MgNd4Ti4Ta4O24 (computed, machine-learned potential, ±6 kcal/mol)

1) P1, 452.5 Å³ per formula unit, relative energy 44.7 kcal/mol; a = 5.299 Å, b = 7.584 Å, c = 11.269 Å, α = 90.1 °, β = 92.3 °, γ = 90.4 °
   Nd: 8 to 10 O at 2.22–3.29 Å
   Mg: 5 O at 1.85–2.21 Å
   Ta: 6 O at 1.89–2.17 Å
   Ti: 6 O at 1.84–2.19 Å
   O: 1 Ta at 1.89–2.17 Å, 1 Ti at 1.84–2.19 Å, 1 to 2 Nd at 2.22–3.29 Å, 0 to 1 Mg at 1.85–2.21 Å

2) P1, 444.1 Å³ per formula unit, relative energy 0.0 kcal/mol; a = 5.295 Å, b = 7.484 Å, c = 11.208 Å, α = 89.7 °, β = 89.7 °, γ = 89.6 °
   Nd: 9 O at 2.35–3.33 Å
   Mg: 6 O at 2.03–2.32 Å
   Ta: 6 O at 1.87–2.16 Å
   Ti: 6 O at 1.81–2.35 Å
   O: 1 Ti at 1.81–2.35 Å, 1 Ta at 1.87–2.16 Å, 1 to 2 Nd at 2.35–3.33 Å, 0 to 1 Mg at 2.03–2.32 Å